Crystal structures (calculated, from a machine-learned potential, ±5 kJ/mol per atom)

LiVO2F2
Space group Pc (No. 7), 12 atoms in the conventional cell
Cell: a = 5.081 Å, b = 5.442 Å, c = 5.239 Å, β = 115.34 °
Li ×2 at 0.4913 0.4394 0.7548; neighbours 4 F at 1.86–1.98 Å, 2 O at 2.27–2.35 Å
V ×2 at 0.0041 0.1048 0.7008; neighbours 4 O at 1.63–2.31 Å, 2 F at 1.86–1.98 Å, 2 V at 2.86 Å
O ×2 at 0.7842 0.1077 0.0050; neighbours 2 V at 1.63–2.31 Å, 1 Li at 2.35 Å
O ×2 at 0.2078 0.1186 0.5148; neighbours 2 V at 1.70–1.95 Å, 1 Li at 2.27 Å
F ×2 at 0.2680 0.3527 0.9611; neighbours 2 Li at 1.86–1.93 Å, 1 V at 1.98 Å
F ×2 at 0.7447 0.3646 0.5635; neighbours 1 V at 1.86 Å, 2 Li at 1.91–1.98 Å
Volume 65.5 Å³ per formula unit, formation energy -1554 kJ/mol

K2O
Space group P4/mmm (No. 123), 3 atoms in the conventional cell
Cell: a = 3.965 Å, c = 5.026 Å
K ×1 at 0.5000 0.5000 0.0000; neighbours 2 O at 2.51 Å
K ×1 at 0.0000 0.0000 0.5000; neighbours 4 O at 2.80 Å
O ×1 at 0.5000 0.5000 0.5000; neighbours 6 K at 2.51–2.80 Å
Volume 79.0 Å³ per formula unit, formation energy -269 kJ/mol

Er2Fe2Si2C
Space group C2/m (No. 12), 14 atoms in the conventional cell
Cell: a = 10.473 Å, b = 3.885 Å, c = 6.653 Å, β = 129.30 °
Er ×4 at 0.9394 0.5000 0.2074; neighbours 2 C at 2.53 Å, 6 Si at 2.97–3.50 Å, 6 Fe at 3.01–3.19 Å, 6 Er at 3.24–3.88 Å
Fe ×4 at 0.2961 0.5000 0.4020; neighbours 1 C at 1.80 Å, 3 Si at 2.28–2.32 Å, 2 Fe at 2.83 Å, 6 Er at 3.01–3.19 Å
Si ×4 at 0.8441 0.0000 0.7931; neighbours 3 Fe at 2.28–2.32 Å, 1 Si at 2.62 Å, 6 Er at 2.97–3.50 Å
C ×2 at 0.0000 0.0000 0.5000; neighbours 2 Fe at 1.80 Å, 4 Er at 2.53 Å
Volume 104.7 Å³ per formula unit, formation energy -471 kJ/mol

Cd2FeC6N6
Space group P-31m (No. 162), 15 atoms in the conventional cell
Cell: a = 6.267 Å, c = 6.368 Å
Cd ×2 at 0.3333 0.6667 0.5000; neighbours 6 N at 2.34 Å
Fe ×1 at 0.0000 0.0000 0.0000; neighbours 6 C at 1.88 Å
C ×6 at 0.7602 0.7602 0.1768; neighbours 1 N at 1.18 Å, 1 Fe at 1.88 Å
N ×6 at 0.6187 0.6187 0.2979; neighbours 1 C at 1.18 Å, 2 Cd at 2.34 Å
Volume 216.6 Å³ per formula unit, formation energy 282 kJ/mol

MoW3Te2Se4S2
Space group P3m1 (No. 156), 12 atoms in the conventional cell
Cell: a = 3.301 Å, c = 35.852 Å
Te ×1 at 0.0000 0.0000 0.4138; neighbours 3 W at 2.69 Å, 6 Te at 3.30 Å
Te ×1 at 0.0000 0.0000 0.5194; neighbours 3 W at 2.69 Å, 6 Te at 3.30 Å
Mo ×1 at 0.6667 0.3333 0.1026; neighbours 6 S at 2.44 Å
W ×1 at 0.6667 0.3333 0.4666; neighbours 6 Te at 2.69 Å, 6 W at 3.30 Å
W ×1 at 0.0000 0.0000 0.2760; neighbours 6 Se at 2.53 Å
W ×1 at 0.0000 0.0000 0.6577; neighbours 6 Se at 2.53 Å
Se ×1 at 0.6667 0.3333 0.3224; neighbours 3 W at 2.53 Å
Se ×1 at 0.6667 0.3333 0.7041; neighbours 3 W at 2.53 Å
Se ×1 at 0.6667 0.3333 0.2296; neighbours 3 W at 2.53 Å
Se ×1 at 0.6667 0.3333 0.6113; neighbours 3 W at 2.53 Å
S ×1 at 0.0000 0.0000 0.0603; neighbours 3 Mo at 2.44 Å
S ×1 at 0.0000 0.0000 0.1449; neighbours 3 Mo at 2.44 Å
Volume 338.3 Å³ per formula unit, formation energy -611 kJ/mol

RuCu3
Space group P6_3/mmc (No. 194), 8 atoms in the conventional cell
Cell: a = 5.212 Å, c = 4.172 Å
Cu ×6 at 0.3297 0.1649 0.7500; neighbours 8 Cu at 2.56–2.63 Å, 4 Ru at 2.58–2.61 Å
Ru ×2 at 0.6667 0.3333 0.2500; neighbours 12 Cu at 2.58–2.61 Å
Volume 49.1 Å³ per formula unit, formation energy 124 kJ/mol